H2Si4O9 polymorphs (calculated, from a machine-learned potential, ±2 kcal/mol)

a) P-1, 178.4 Å³ per formula unit, energy above the lowest 0.4 kcal/mol; a = 7.418 Å, b = 7.424 Å, c = 13.259 Å, α = 100.1 °, β = 96.6 °, γ = 90.4 °
   Si: 4 O at 1.59–1.63 Å
   H: 1 O at 0.96 Å
   O: 0 to 1 H at 0.96 Å, 1 to 2 Si at 1.59–1.63 Å

b) C2/c, 183.8 Å³ per formula unit, energy above the lowest 1.0 kcal/mol; a = 10.601 Å, b = 10.598 Å, c = 13.612 Å, β = 106.0 °
   Si: 4 O at 1.60–1.62 Å
   H: 1 O at 0.96 Å
   O: 0 to 1 H at 0.96 Å, 1 to 2 Si at 1.60–1.62 Å

c) Cc, 179.1 Å³ per formula unit, energy above the lowest 0.0 kcal/mol; a = 10.380 Å, b = 10.688 Å, c = 13.076 Å, β = 99.1 °
   Si: 4 O at 1.59–1.63 Å
   H: 1 O at 0.96 Å
   O: 0 to 1 H at 0.96 Å, 1 to 2 Si at 1.59–1.63 Å

Si3H polymorphs (±0.6 kcal/mol)

1) P-3m1, 71.0 Å³ per formula unit, energy above the lowest 0.0 kcal/mol
   Si: 4 Si at 2.35 Å
   Si: 4 Si at 2.34–2.36 Å
   Si: 1 H at 1.49 Å, 3 Si at 2.34 Å
   H: 1 Si at 1.49 Å

2) Fm-3m, 47.9 Å³ per formula unit, energy above the lowest 61.8 kcal/mol
   Si: 4 Si at 2.50 Å
   Si: 8 Si at 2.50 Å

3) R-3m, 70.6 Å³ per formula unit, energy above the lowest 0.0 kcal/mol
   Si: 4 Si at 2.34–2.36 Å
   Si: 4 Si at 2.35 Å
   Si: 1 H at 1.49 Å, 3 Si at 2.34 Å
   H: 1 Si at 1.49 Å

NaMg3HSi4O12 polymorphs (±14 kJ/mol)

A) C2/c, 222.3 Å³ per formula unit, energy above the lowest 1.4 kJ/mol; a = 9.715 Å, b = 17.888 Å, c = 10.508 Å, β = 103.1 °
   Na: 6 to 8 O at 2.31–2.87 Å
   Mg: 4 to 6 O at 1.97–2.17 Å
   Si: 4 O at 1.57–1.67 Å
   H: 1 O at 0.95 Å
   O: 0 to 2 Si at 1.57–1.67 Å, 0 to 2 Na at 2.31–2.87 Å, 0 to 3 Mg at 1.97–2.17 Å, 0 to 1 H at 0.95 Å

B) P2_1, 220.4 Å³ per formula unit, energy above the lowest 0.0 kJ/mol; a = 5.235 Å, b = 17.805 Å, c = 9.689 Å, β = 102.6 °
   Na: 7 O at 2.24–2.90 Å
   Mg: 5 to 6 O at 1.97–2.28 Å
   Si: 4 O at 1.56–1.69 Å
   H: 1 O at 0.95 Å
   O: 0 to 1 H at 0.95 Å, 0 to 3 Mg at 1.97–2.28 Å, 0 to 2 Si at 1.56–1.69 Å, 0 to 2 Na at 2.24–2.90 Å

Relaxed crystal structure (±5 kJ/mol per atom)

MgHSi3O12
Space group P1 (No. 1), 34 atoms in the conventional cell
Cell: a = 6.200 Å, b = 7.218 Å, c = 10.326 Å, α = 78.88 °, β = 88.22 °, γ = 89.52 °
Mg ×1 at 0.0446 0.1080 0.8711; neighbours 4 O at 1.88–2.09 Å
Mg ×1 at 0.5319 0.8877 0.1283; neighbours 4 O at 1.88–2.08 Å
Si ×1 at 0.5607 0.0152 0.8149; neighbours 4 O at 1.55–1.71 Å
Si ×1 at 0.0400 0.9844 0.1839; neighbours 4 O at 1.56–1.71 Å
Si ×1 at 0.0697 0.6048 0.1772; neighbours 4 O at 1.61–1.68 Å
Si ×1 at 0.5853 0.3964 0.8228; neighbours 4 O at 1.61–1.68 Å
Si ×1 at 0.3138 0.2915 0.0753; neighbours 4 O at 1.56–1.71 Å
Si ×1 at 0.8231 0.7054 0.9250; neighbours 4 O at 1.56–1.70 Å
H ×1 at 0.2339 0.0897 0.3320; neighbours 1 O at 0.96 Å
H ×1 at 0.7825 0.9040 0.6755; neighbours 1 O at 0.96 Å
O ×1 at 0.9640 0.5579 0.3281; neighbours 1 Si at 1.65 Å
O ×1 at 0.5545 0.6576 0.4683; neighbours 1 O at 1.20 Å
O ×1 at 0.4857 0.4453 0.6741; neighbours 1 Si at 1.65 Å
O ×1 at 0.0381 0.3469 0.5324; neighbours 1 O at 1.20 Å
O ×1 at 0.0887 0.1653 0.0566; neighbours 2 Si at 1.69–1.71 Å, 1 Mg at 2.06 Å
O ×1 at 0.9889 0.8567 0.8560; neighbours 1 Si at 1.56 Å, 1 Mg at 1.89 Å
O ×1 at 0.5962 0.8343 0.9427; neighbours 2 Si at 1.69–1.70 Å, 1 Mg at 2.05 Å
O ×1 at 0.4722 0.1380 0.1442; neighbours 1 Si at 1.56 Å, 1 Mg at 1.88 Å
O ×1 at 0.0699 0.7492 0.5835; neighbours 1 O at 1.21 Å
O ×1 at 0.0895 0.0493 0.3203; neighbours 1 H at 0.96 Å, 1 Si at 1.61 Å
O ×1 at 0.5116 0.1416 0.4288; neighbours 1 O at 1.20 Å
O ×1 at 0.6370 0.9502 0.6800; neighbours 1 H at 0.96 Å, 1 Si at 1.61 Å
O ×1 at 0.3353 0.1114 0.8136; neighbours 1 Si at 1.55 Å, 1 Mg at 1.88 Å
O ×1 at 0.8188 0.8844 0.1828; neighbours 1 Si at 1.56 Å, 1 Mg at 1.88 Å
O ×1 at 0.2165 0.8548 0.5916; neighbours 1 O at 1.21 Å
O ×1 at 0.6370 0.2694 0.3940; neighbours 1 O at 1.20 Å
O ×1 at 0.2527 0.4496 0.1623; neighbours 2 Si at 1.61 Å
O ×1 at 0.7670 0.5484 0.8383; neighbours 2 Si at 1.61 Å
O ×1 at 0.2103 0.8075 0.1571; neighbours 2 Si at 1.68–1.71 Å, 1 Mg at 2.08 Å
O ×1 at 0.7239 0.1921 0.8422; neighbours 2 Si at 1.68–1.71 Å, 1 Mg at 2.09 Å
O ×1 at 0.3952 0.4066 0.9319; neighbours 2 Si at 1.62 Å
O ×1 at 0.8910 0.5902 0.0685; neighbours 2 Si at 1.62 Å
O ×1 at 0.1265 0.3970 0.4265; neighbours 1 O at 1.20 Å
O ×1 at 0.6442 0.6091 0.5704; neighbours 1 O at 1.20 Å
Volume 226.6 Å³ per formula unit, formation energy -3200 kJ/mol